# Average voltages against Ca, lowest structures at 0 K (computed, machine-learned potential)

composition without Ca,step,Ca per unit of it,voltage against Ca metal (V),± (V)
BaVP2O9,Ba2CaV2P4O18 to BaCaVP2O9,0.5 to 1,4.11,0.15
BiO2,BiO2 to CaBi2O4,0 to 0.5,3.35,0.12
Bi2O5,CaBi2O5 to Ca2Bi2O5,1 to 2,3.17,0.12
CoO2,CaCo4O8 to CaCo2O4,0.25 to 0.5,3.76,0.13
CoO2,CaCo2O4 to CaCoO2,0.5 to 1,2.02,0.12
CoPO4,CoPO4 to CaCo2P2O8,0 to 0.5,4.36,0.13
CoP7O28,Ca9CoP7O28 to Ca19Co2P14O56,9 to 9.5,4.23,0.3


# Average voltages against Ca, lowest structures at 0 K (±0.14 V)

- CrP2O7: step CaCr2P4O14 to CaCrP2O7, Ca per unit of it 0.5 to 1, voltage against Ca metal 2.87 V
- Cr3P4O14: step Cr3P4O14 to CaCr3P4O14, Ca per unit of it 0 to 1, voltage against Ca metal 2.20 V


# Average voltages against Ca, lowest structures at 0 K (±0.13 V)

- FePO4: step FePO4 to CaFe2P2O8, Ca per unit of it 0 to 0.5, voltage against Ca metal 3.10 V
- FeReO6: step Ca3Fe2Re2O12 to Ca2FeReO6, Ca per unit of it 1.5 to 2, voltage against Ca metal 2.91 V